Lowest-energy products of mixtures of solids, 0 K (computed, from a machine-learned potential)

SrS + Na2S: no products of lower energy found
3 ZrO2 + 2 Yb2O3 -> Yb4Zr3O12   -47 ± 30 kJ/mol
ZnTe + BaTe: no products of lower energy found

* * *

15 Ag2O + 6 V → 29 Ag + AgV6O15   -4226 ± 80 kJ/mol
Hg2Br2 + FeBr2: no products of lower energy found
Cs2Se + Ir: no products of lower energy found
CeI3 + 2 KI → K2CeI5   -13 ± 6 kJ/mol
3 Hg2Br2 + 2 Lu → 6 Hg + 2 LuBr3   -965 ± 30 kJ/mol
NaCl + 3 PbCl4 → 2 Cl2 + NaCl3 + 3 PbCl2   -42 ± 30 kJ/mol

* * *

In2O3 + MgO: no products of lower energy found

Li2S + Co: no products of lower energy found

EuF2 + MgF2: no products of lower energy found

BeO + V2O5: no products of lower energy found

Tm2Se3 + Pu = PuSe + 2 TmSe
Formation energies (eV): Tm2Se3 -10.67; Pu 0.00; PuSe -3.83; TmSe -4.04.
ΔE = 1×(-3.83) + 2×(-4.04) − 1×(-10.67) − 1×(0.00) = -1.24 ± 0.2 eV

PdI2 + BiI3: no products of lower energy found

HoCl3 + VCl5: no products of lower energy found

ZrSe2 + Cs2Se = Cs2ZrSe3
Formation energies (eV): ZrSe2 -4.56; Cs2Se -3.88; Cs2ZrSe3 -9.60.
ΔE = 1×(-9.60) − 1×(-4.56) − 1×(-3.88) = -1.16 ± 0.18 eV

40 PdTe2 + 33 Ru = 2 Pd20Te7 + 33 RuTe2
Formation energies (eV): PdTe2 -1.1031; Ru 0.0000; Pd20Te7 -9.5002; RuTe2 -1.3095.
ΔE = 2×(-9.5002) + 33×(-1.3095) − 40×(-1.1031) − 33×(0.0000) ≈ -18.09 ± 1.5 eV

CdO + TcO2: no products of lower energy found

* * *

2 Be3N2 + Sr3N2 -> 3 SrBe2N2
Formation energies (eV): Be3N2 −6.23; Sr3N2 −2.96; SrBe2N2 −6.07.
ΔE = 3×(−6.07) − 2×(−6.23) − 1×(−2.96) = −2.79 ± 0.5 eV

SiBr4 + PdBr2: no products of lower energy found

4 PmCl3 + Pa -> PaCl4 + 4 PmCl2
Formation energies (eV): PmCl3 −10.06; Pa 0.00; PaCl4 −11.10; PmCl2 −7.29.
ΔE = 1×(−11.10) + 4×(−7.29) − 4×(−10.06) − 1×(0.00) = −0.02 ± 0.3 eV

BN + Li3N -> Li3BN2
Formation energies (eV): BN −2.67; Li3N −1.74; Li3BN2 −5.53.
ΔE = 1×(−5.53) − 1×(−2.67) − 1×(−1.74) = −1.12 ± 0.2 eV

PI3 + TaI5: no products of lower energy found

MnO2 + Au2O3: no products of lower energy found

IrO2 + 2 Mg -> Ir + 2 MgO
Formation energies (eV): IrO2 −2.59; Mg 0.00; Ir 0.00; MgO −6.26.
ΔE = 1×(0.00) + 2×(−6.26) − 1×(−2.59) − 2×(0.00) = −9.93 ± 0.1 eV

EuF2 + Gd: no products of lower energy found

3 GeI2 + 2 Er -> 3 Ge + 2 ErI3
Formation energies (eV): GeI2 −0.926; Er 0.000; Ge 0.000; ErI3 −6.023.
ΔE = 3×(0.000) + 2×(−6.023) − 3×(−0.926) − 2×(0.000) ≈ −9.27 ± 0.2 eV

Ce2Te3 + Er -> 2 CeTe + ErTe
Formation energies (eV): Ce2Te3 −8.829; Er 0.000; CeTe −3.423; ErTe −3.011.
ΔE = 2×(−3.423) + 1×(−3.011) − 1×(−8.829) − 1×(0.000) ≈ −1.03 ± 0.2 eV